Crystal structure (calculated, ±0.03 eV per atom)

Rb3CrF6
Space group R-3m (No. 166), 30 atoms in the conventional cell
Cell: a = 10.773 Å, c = 9.011 Å
Rb ×9 at 0.5000 0.0000 0.5000; neighbours 6 F at 2.73–2.97 Å
Cr ×3 at 0.0000 0.0000 0.0000; neighbours 6 F at 1.92 Å
F ×18 at 0.4951 0.2475 0.4500; neighbours 1 Cr at 1.92 Å, 3 Rb at 2.73–2.97 Å
Volume 301.9 Å³ per formula unit, formation energy -29.73 eV per formula unit